Relaxed crystal structures (computed, ±1.2 kcal/mol per atom)

### W5P2O19
Space group P2_1/c (No. 14), 52 atoms in the conventional cell
Cell: a = 5.275 Å, b = 6.552 Å, c = 21.076 Å, β = 104.01 °
P ×4 at 0.8202 0.5318 0.8033; neighbours 4 O at 1.52 Å
W ×4 at 0.0693 0.8269 0.0735; neighbours 6 O at 1.84–1.99 Å
W ×4 at 0.3565 0.6607 0.3534; neighbours 6 O at 1.81–2.02 Å
W ×2 at 0.5000 0.5000 0.0000; neighbours 6 O at 1.90 Å
O ×4 at 0.8948 0.4821 0.6206; neighbours 2 W at 1.81–1.96 Å
O ×4 at 0.2394 0.1860 0.4561; neighbours 2 W at 1.84–1.90 Å
O ×4 at 0.7494 0.1435 0.4653; neighbours 2 W at 1.85–1.90 Å
O ×4 at 0.6258 0.8233 0.3221; neighbours 1 P at 1.52 Å, 1 W at 2.01 Å
O ×4 at 0.8496 0.1616 0.3447; neighbours 1 P at 1.52 Å, 1 W at 1.99 Å
O ×4 at 0.3896 0.9779 0.1110; neighbours 2 W at 1.82–1.95 Å
O ×4 at 0.7138 0.4734 0.7317; neighbours 1 P at 1.53 Å, 1 W at 1.95 Å
O ×4 at 0.5757 0.1752 0.5742; neighbours 2 W at 1.83–1.90 Å
O ×4 at 0.9147 0.1330 0.6902; neighbours 1 P at 1.52 Å, 1 W at 2.02 Å
O ×2 at 0.0000 0.5000 0.5000; neighbours 2 W at 1.88 Å
Volume 353.4 Å³ per formula unit, formation energy -1363 kcal/mol

### MgCu2Ir4S8
Space group R-3m (No. 166), 45 atoms in the conventional cell
Cell: a = 6.963 Å, c = 17.721 Å
Mg ×3 at 0.0000 0.0000 0.5000; neighbours 6 S at 2.61 Å
Cu ×6 at 0.0000 0.0000 0.3601; neighbours 4 S at 2.21–2.45 Å
Ir ×3 at 0.6667 0.3333 0.3333; neighbours 6 S at 2.38 Å
Ir ×9 at 0.0000 0.5000 0.5000; neighbours 6 S at 2.35–2.38 Å
S ×18 at 0.6348 0.8174 0.5796; neighbours 3 Ir at 2.38 Å, 1 Cu at 2.45 Å, 1 Mg at 2.61 Å
S ×6 at 0.3333 0.6667 0.4315; neighbours 1 Cu at 2.21 Å, 3 Ir at 2.35 Å
Volume 248.0 Å³ per formula unit, formation energy -179 kcal/mol

### W2Te3Se
Space group P3m1 (No. 156), 12 atoms in the conventional cell
Cell: a = 3.449 Å, c = 37.387 Å
Te ×1 at 0.0000 0.0000 0.3277; neighbours 3 W at 2.71 Å
Te ×1 at 0.0000 0.0000 0.7060; neighbours 3 W at 2.70 Å
Te ×1 at 0.3333 0.6667 0.4187; neighbours 3 W at 2.71 Å
Te ×1 at 0.3333 0.6667 0.5168; neighbours 3 W at 2.71 Å
Te ×1 at 0.0000 0.0000 0.2297; neighbours 3 W at 2.71 Å
Te ×1 at 0.0000 0.0000 0.6081; neighbours 3 W at 2.71 Å
W ×1 at 0.0000 0.0000 0.0994; neighbours 6 Se at 2.56 Å
W ×1 at 0.0000 0.0000 0.4678; neighbours 6 Te at 2.71 Å, 6 W at 3.45 Å
W ×1 at 0.3333 0.6667 0.2787; neighbours 6 Te at 2.71 Å, 6 W at 3.45 Å
W ×1 at 0.3333 0.6667 0.6571; neighbours 6 Te at 2.70 Å, 6 W at 3.45 Å
Se ×1 at 0.3333 0.6667 0.0562; neighbours 3 W at 2.56 Å
Se ×1 at 0.3333 0.6667 0.1426; neighbours 3 W at 2.56 Å
Volume 192.6 Å³ per formula unit, formation energy -30 kcal/mol

### Mg14CeZn
Space group Amm2 (No. 38), 32 atoms in the conventional cell
Cell: a = 10.248 Å, b = 6.317 Å, c = 11.507 Å
Ce ×2 at 0.5000 0.0000 0.6835; neighbours 14 Mg at 3.18–4.22 Å, 2 Zn at 3.19 Å
Mg ×2 at 0.0000 0.5000 0.6678; neighbours 12 Mg at 3.16–3.31 Å
Mg ×2 at 0.0000 0.0000 0.6673; neighbours 12 Mg at 3.13–3.30 Å
Mg ×4 at 0.5000 0.7420 0.4347; neighbours 1 Zn at 2.89 Å, 8 Mg at 3.06–3.27 Å, 2 Ce at 3.27–3.30 Å
Mg ×4 at 0.0000 0.7566 0.4170; neighbours 12 Mg at 3.08–3.39 Å
Mg ×8 at 0.2476 0.7509 0.5800; neighbours 10 Mg at 3.08–3.39 Å, 1 Zn at 3.13 Å, 1 Ce at 3.25 Å
Mg ×4 at 0.2743 0.0000 0.3203; neighbours 1 Zn at 3.05 Å, 11 Mg at 3.12–3.39 Å, 2 Ce at 4.22 Å
Mg ×4 at 0.2403 0.5000 0.3354; neighbours 11 Mg at 3.09–3.33 Å, 1 Ce at 3.18 Å
Zn ×2 at 0.5000 0.5000 0.6480; neighbours 8 Mg at 2.89–3.13 Å, 2 Ce at 3.19 Å
Volume 372.5 Å³ per formula unit, formation energy 0 kcal/mol

### V6O11
Space group P-1 (No. 2), 34 atoms in the conventional cell
Cell: a = 5.453 Å, b = 6.945 Å, c = 9.587 Å, α = 89.43 °, β = 80.31 °, γ = 72.01 °
V ×2 at 0.7624 0.6432 0.5771; neighbours 6 O at 1.79–2.07 Å
V ×2 at 0.6974 0.0776 0.2513; neighbours 6 O at 1.73–2.19 Å
V ×2 at 0.2390 0.8552 0.4124; neighbours 6 O at 1.92–2.04 Å
V ×2 at 0.7104 0.5618 0.2349; neighbours 6 O at 1.88–2.09 Å
V ×2 at 0.1736 0.8019 0.0703; neighbours 6 O at 1.70–2.14 Å, 1 V at 2.79 Å
V ×2 at 0.1907 0.2976 0.0639; neighbours 6 O at 1.72–2.17 Å, 1 V at 2.79 Å
O ×2 at 0.1270 0.9830 0.6107; neighbours 3 V at 1.73–2.02 Å
O ×2 at 0.6370 0.9219 0.6559; neighbours 3 V at 1.89–1.96 Å
O ×2 at 0.9044 0.3582 0.5286; neighbours 3 V at 1.92 Å
O ×2 at 0.9386 0.5805 0.7545; neighbours 3 V at 1.87–2.07 Å
O ×2 at 0.2034 0.5494 0.9718; neighbours 4 V at 1.95–2.17 Å
O ×2 at 0.8128 0.8022 0.1434; neighbours 4 V at 1.97–2.12 Å
O ×2 at 0.5960 0.6973 0.4284; neighbours 3 V at 1.79–2.00 Å
O ×2 at 0.3358 0.7384 0.2094; neighbours 3 V at 1.70–2.09 Å
O ×2 at 0.0074 0.0957 0.1096; neighbours 4 V at 1.97–2.14 Å
O ×2 at 0.4438 0.6419 0.7050; neighbours 3 V at 1.88–1.95 Å
O ×2 at 0.4819 0.8215 0.9359; neighbours 3 V at 1.72–2.19 Å
Volume 170.0 Å³ per formula unit, formation energy -988 kcal/mol

### NaSrPrSbO6
Space group F-43m (No. 216), 40 atoms in the conventional cell
Cell: a = 8.263 Å
Na ×4 at 0.0000 0.5000 0.0000; neighbours 12 O at 2.92 Å
Sr ×4 at 0.5000 0.5000 0.0000; neighbours 12 O at 2.92 Å
Pr ×4 at 0.2500 0.2500 0.2500; neighbours 6 O at 2.17 Å
Sb ×4 at 0.7500 0.7500 0.7500; neighbours 6 O at 1.96 Å
O ×24 at 0.9875 0.7500 0.7500; neighbours 1 Sb at 1.96 Å, 1 Pr at 2.17 Å, 2 Sr at 2.92 Å, 2 Na at 2.92 Å
Volume 141.0 Å³ per formula unit, formation energy -584 kcal/mol

* * *

Crystal structures of Li2WP2O8 (±8 kJ/mol)

a) P-3, 147.8 Å³ per formula unit, energy above the lowest 34.2 kJ/mol; a = 4.856 Å, c = 7.239 Å
   Li: 4 O at 1.80–2.04 Å
   P: 4 O at 1.47–1.56 Å
   W: 6 O at 2.03 Å
   O: 1 P at 1.47–1.56 Å, 0 to 1 W at 2.03 Å, 1 Li at 1.80–2.04 Å
b) Pmc2_1, 140.0 Å³ per formula unit, energy above the lowest 44.6 kJ/mol; a = 5.765 Å, b = 4.836 Å, c = 10.043 Å
   Li: 4 to 6 O at 1.90–2.30 Å
   P: 4 O at 1.49–1.59 Å
   W: 6 O at 1.95–2.11 Å
   O: 1 P at 1.49–1.59 Å, 0 to 2 Li at 1.90–2.30 Å, 0 to 1 W at 1.95–2.11 Å
c) P2_1/c, 149.8 Å³ per formula unit, energy above the lowest 0.0 kJ/mol; a = 5.052 Å, b = 7.880 Å, c = 8.884 Å, β = 122.1 °
   Li: 5 O at 1.81–2.21 Å
   P: 4 O at 1.48–1.56 Å
   W: 6 O at 2.02–2.06 Å
   O: 1 P at 1.48–1.56 Å, 0 to 1 W at 2.02–2.06 Å, 1 to 2 Li at 1.81–2.21 Å

* * *

Crystal structures of LiWP4O13 (±7 meV/atom)

a) P1, 258.6 Å³ per formula unit, relative energy 5 meV/atom
   Li: 3 to 4 O at 1.83–1.97 Å
   P: 4 O at 1.44–1.63 Å
   W: 6 O at 1.87–2.00 Å
   O: 1 to 2 P at 1.44–1.63 Å, 0 to 1 W at 1.87–2.00 Å, 0 to 1 Li at 1.83–1.97 Å
b) P2_12_12_1, 235.2 Å³ per formula unit, relative energy 0 meV/atom
   Li: 4 O at 1.99–2.12 Å
   P: 4 O at 1.45–1.60 Å
   W: 6 O at 1.87–2.01 Å
   O: 1 to 2 P at 1.45–1.60 Å, 0 to 1 W at 1.87–2.01 Å, 0 to 1 Li at 1.99–2.12 Å

* * *

Crystal structures of W2P3O12

a) P2_1/c, 220.2 Å³ per formula unit, energy above the lowest 0 meV/atom; a = 8.502 Å, b = 8.721 Å, c = 14.545 Å, β = 125.2 °
   P: 4 O at 1.50–1.57 Å
   W: 6 O at 1.88–2.05 Å
   O: 1 P at 1.50–1.57 Å, 1 W at 1.88–2.05 Å

b) P-1, 233.5 Å³ per formula unit, energy above the lowest 1 meV/atom; a = 8.533 Å, b = 8.577 Å, c = 8.798 Å, α = 61.2 °, β = 61.6 °, γ = 60.6 °
   P: 4 O at 1.50–1.56 Å
   W: 6 O at 1.88–2.04 Å
   O: 1 P at 1.50–1.56 Å, 1 W at 1.88–2.04 Å

c) P1, 234.0 Å³ per formula unit, energy above the lowest 2 meV/atom; a = 8.576 Å, b = 8.596 Å, c = 8.824 Å, α = 90.2 °, β = 118.9 °, γ = 119.8 °
   P: 4 O at 1.50–1.56 Å
   W: 6 O at 1.88–2.05 Å
   O: 1 P at 1.50–1.56 Å, 1 W at 1.88–2.05 Å

* * *

Average K voltages between lowest structures, 0 K (±0.14 V)

composition without K,step,K per unit of it,voltage against K metal (V)
WP2O8,WP2O8 to KWP2O8,0 to 1,3.70

* * *

Relaxed crystal structures (±0.03 eV per atom)

### Li2WP2O8
Space group Pmc2_1 (No. 26), 26 atoms in the conventional cell
Cell: a = 5.765 Å, b = 4.836 Å, c = 10.043 Å
Li ×2 at 0.5000 0.6832 0.4450; neighbours 4 O at 1.90–2.06 Å
Li ×2 at 0.5000 0.2728 0.2669; neighbours 6 O at 1.99–2.30 Å
P ×2 at 0.0000 0.3898 0.4184; neighbours 4 O at 1.51–1.57 Å
P ×2 at 0.5000 0.8287 0.0904; neighbours 4 O at 1.49–1.59 Å
W ×2 at 0.0000 0.8118 0.2312; neighbours 6 O at 1.95–2.11 Å
O ×4 at 0.7948 0.5452 0.3489; neighbours 1 P at 1.57 Å, 2 Li at 2.06–2.30 Å, 1 W at 2.11 Å
O ×2 at 0.0000 0.5586 0.0668; neighbours 1 P at 1.51 Å, 1 W at 2.05 Å
O ×2 at 0.0000 0.0843 0.3886; neighbours 1 P at 1.51 Å, 1 W at 2.06 Å
O ×4 at 0.2920 0.9702 0.1686; neighbours 1 P at 1.59 Å, 1 W at 1.95 Å, 1 Li at 2.13 Å
O ×2 at 0.5000 0.5221 0.1091; neighbours 1 P at 1.49 Å, 2 Li at 1.92–1.99 Å
O ×2 at 0.5000 0.0752 0.4486; neighbours 1 P at 1.50 Å, 2 Li at 1.90–2.06 Å
Volume 140.0 Å³ per formula unit, formation energy -30.79 eV per formula unit

### LiWP5O15
Space group P2_1/c (No. 14), 88 atoms in the conventional cell
Cell: a = 9.104 Å, b = 13.606 Å, c = 10.472 Å, β = 113.58 °
Li ×4 at 0.0992 0.3812 0.7559; neighbours 4 O at 1.91–2.02 Å
P ×4 at 0.9720 0.7427 0.0054; neighbours 4 O at 1.46–1.64 Å
P ×4 at 0.8181 0.4231 0.0251; neighbours 4 O at 1.45–1.64 Å
P ×4 at 0.8123 0.0982 0.9867; neighbours 4 O at 1.45–1.63 Å
P ×4 at 0.5071 0.3564 0.0075; neighbours 4 O at 1.49–1.57 Å
P ×4 at 0.5025 0.1419 0.0034; neighbours 4 O at 1.49–1.57 Å
W ×4 at 0.4877 0.9976 0.7460; neighbours 6 O at 1.97–2.07 Å
O ×4 at 0.8589 0.7916 0.8799; neighbours 1 P at 1.47 Å, 1 Li at 2.02 Å
O ×4 at 0.9582 0.3530 0.0476; neighbours 2 P at 1.53–1.64 Å
O ×4 at 0.8615 0.1929 0.9289; neighbours 2 P at 1.56–1.64 Å
O ×4 at 0.7305 0.4486 0.8695; neighbours 1 P at 1.54 Å, 1 W at 1.98 Å
O ×4 at 0.7091 0.0404 0.8573; neighbours 1 P at 1.52 Å, 1 W at 1.97 Å
O ×4 at 0.5267 0.8780 0.8676; neighbours 1 P at 1.50 Å, 1 W at 2.01 Å
O ×4 at 0.5378 0.6197 0.8725; neighbours 1 P at 1.50 Å, 1 W at 2.03 Å
O ×4 at 0.4342 0.4222 0.8842; neighbours 1 P at 1.49 Å, 1 W at 2.05 Å
O ×4 at 0.4180 0.0753 0.8827; neighbours 1 P at 1.49 Å, 1 W at 2.07 Å
O ×4 at 0.4454 0.2499 0.9562; neighbours 2 P at 1.57 Å
O ×4 at 0.6924 0.3502 0.0563; neighbours 2 P at 1.56–1.64 Å
O ×4 at 0.6860 0.1440 0.0453; neighbours 2 P at 1.55–1.63 Å
O ×4 at 0.9346 0.7126 0.1231; neighbours 1 P at 1.46 Å, 1 Li at 1.91 Å
O ×4 at 0.8603 0.5059 0.1199; neighbours 1 P at 1.45 Å, 1 Li at 1.95 Å
O ×4 at 0.9364 0.0472 0.1006; neighbours 1 P at 1.45 Å, 1 Li at 1.97 Å
Volume 297.2 Å³ per formula unit, formation energy -50.62 eV per formula unit

### LiW2P3O12
Space group P-1 (No. 2), 36 atoms in the conventional cell
Cell: a = 8.418 Å, b = 8.493 Å, c = 8.851 Å, α = 90.81 °, β = 118.02 °, γ = 118.97 °
Li ×2 at 0.3503 0.8153 0.5779; neighbours 5 O at 1.93–2.45 Å
P ×2 at 0.0101 0.5419 0.2554; neighbours 4 O at 1.49–1.55 Å
P ×2 at 0.7108 0.7397 0.7554; neighbours 4 O at 1.51–1.54 Å
P ×2 at 0.2819 0.0254 0.7469; neighbours 4 O at 1.52–1.54 Å
W ×2 at 0.7986 0.1393 0.9285; neighbours 6 O at 1.97–2.09 Å
W ×2 at 0.7972 0.6468 0.4354; neighbours 6 O at 1.96–2.08 Å
O ×2 at 0.6387 0.8775 0.7431; neighbours 1 P at 1.54 Å, 1 Li at 1.93 Å, 1 W at 2.09 Å
O ×2 at 0.1760 0.5445 0.4378; neighbours 1 P at 1.55 Å, 1 Li at 1.98 Å, 1 W at 2.03 Å
O ×2 at 0.9243 0.3883 0.0995; neighbours 1 P at 1.49 Å, 1 W at 2.03 Å
O ×2 at 0.1456 0.7417 0.2496; neighbours 1 P at 1.54 Å, 1 W at 2.00 Å, 1 Li at 2.45 Å
O ×2 at 0.5035 0.0942 0.7800; neighbours 1 P at 1.53 Å, 1 W at 2.01 Å, 1 Li at 2.29 Å
O ×2 at 0.9086 0.8097 0.9457; neighbours 1 P at 1.53 Å, 1 W at 1.97 Å
O ×2 at 0.8236 0.5226 0.2633; neighbours 1 P at 1.53 Å, 1 W at 2.00 Å
O ×2 at 0.2185 0.2469 0.3774; neighbours 1 P at 1.53 Å, 1 W at 1.96 Å
O ×2 at 0.1319 0.8334 0.5973; neighbours 1 P at 1.54 Å, 1 Li at 2.00 Å, 1 W at 2.08 Å
O ×2 at 0.5320 0.5405 0.7170; neighbours 1 P at 1.51 Å, 1 W at 2.05 Å
O ×2 at 0.2828 0.0047 0.9177; neighbours 1 P at 1.52 Å, 1 W at 1.98 Å
O ×2 at 0.2179 0.1627 0.6856; neighbours 1 P at 1.52 Å, 1 W at 1.98 Å
Volume 232.1 Å³ per formula unit, formation energy -40.97 eV per formula unit

### LiWP4O12
Space group Pbcn (No. 60), 72 atoms in the conventional cell
Cell: a = 12.839 Å, b = 8.163 Å, c = 9.376 Å
Li ×4 at 0.5000 0.9967 0.2500; neighbours 4 O at 1.88–2.08 Å
P ×8 at 0.6365 0.1722 0.0011; neighbours 4 O at 1.46–1.60 Å
P ×8 at 0.6551 0.5354 0.0061; neighbours 4 O at 1.49–1.58 Å
W ×4 at 0.5000 0.6286 0.7500; neighbours 6 O at 2.10 Å
O ×8 at 0.5620 0.1824 0.1246; neighbours 1 P at 1.50 Å, 1 Li at 2.08 Å, 1 W at 2.10 Å
O ×8 at 0.5737 0.5449 0.1193; neighbours 1 P at 1.49 Å, 1 W at 2.10 Å
O ×8 at 0.6041 0.0869 0.8716; neighbours 1 P at 1.46 Å, 1 Li at 1.88 Å
O ×8 at 0.6357 0.3675 0.3743; neighbours 1 P at 1.49 Å, 1 W at 2.10 Å
O ×8 at 0.6768 0.3513 0.9633; neighbours 2 P at 1.58 Å
O ×8 at 0.7380 0.0923 0.0714; neighbours 2 P at 1.57–1.60 Å
Volume 245.7 Å³ per formula unit, formation energy -41.26 eV per formula unit